Relaxed crystal structures (computed, from a machine-learned potential, ±3 kJ/mol per atom)

Li5Co3O8
Space group P2 (No. 3), 16 atoms in the conventional cell
Cell: a = 4.915 Å, b = 2.799 Å, c = 9.412 Å, β = 101.32 °
Li ×2 at 0.7473 0.5073 0.2520
Li ×1 at 0.5000 0.9992 0.0000
Li ×1 at 0.0000 0.0013 0.5000
Li ×1 at 0.5000 0.4938 0.5000
Co ×2 at 0.2567 0.9958 0.2549
Co ×1 at 0.0000 0.4979 0.0000
O ×2 at 0.1348 0.5044 0.3597
O ×2 at 0.9017 0.9972 0.1172
O ×2 at 0.6530 0.4946 0.8692
O ×2 at 0.4036 0.0044 0.6382
Volume 127.0 Å³ per formula unit, formation energy -2622 kJ/mol

Li3Co5O10
Space group Cm (No. 8), 72 atoms in the conventional cell
Cell: a = 19.259 Å, b = 2.790 Å, c = 15.104 Å, β = 127.12 °
Li ×2 at 0.4964 0.0000 0.7753
Li ×2 at 0.8403 0.5000 0.9393
Li ×2 at 0.6836 0.0000 0.6577
Li ×2 at 0.5701 0.5000 0.4304
Li ×2 at 0.2055 0.5000 0.1909
Li ×2 at 0.4570 0.0000 0.2040
Co ×2 at 0.6806 0.0000 0.9079
Co ×2 at 0.8814 0.5000 0.8019
Co ×2 at 0.2847 0.5000 0.5999
Co ×2 at 0.5856 0.5000 0.7084
Co ×2 at 0.4862 0.0000 0.5093
Co ×2 at 0.3863 0.5000 0.3090
Co ×2 at 0.1856 0.0000 0.3991
Co ×2 at 0.5832 0.0000 0.2027
Co ×2 at 0.2851 0.0000 0.1081
Co ×2 at 0.9874 0.0000 0.0026
O ×2 at 0.7617 0.5000 0.9693
O ×2 at 0.8682 0.0000 0.8764
O ×2 at 0.4972 0.0000 0.9295
O ×2 at 0.3996 0.5000 0.7332
O ×2 at 0.6675 0.0000 0.7737
O ×2 at 0.5965 0.5000 0.8402
O ×2 at 0.7650 0.5000 0.6700
O ×2 at 0.5048 0.0000 0.6454
O ×2 at 0.2963 0.0000 0.5298
O ×2 at 0.6668 0.0000 0.4696
O ×2 at 0.5735 0.5000 0.5725
O ×2 at 0.4083 0.5000 0.4459
O ×2 at 0.1986 0.5000 0.3287
O ×2 at 0.4715 0.0000 0.3716
O ×2 at 0.3702 0.5000 0.1713
O ×2 at 0.3031 0.0000 0.2450
O ×2 at 0.5646 0.5000 0.2726
O ×2 at 0.2047 0.5000 0.0490
O ×2 at 0.4673 0.0000 0.0709
O ×2 at 0.1026 0.0000 0.1353
Volume 161.8 Å³ per formula unit, formation energy -2582 kJ/mol

Li9Co7O16
Space group C2/m (No. 12), 64 atoms in the conventional cell
Cell: a = 9.457 Å, b = 2.797 Å, c = 19.454 Å, β = 100.38 °
Li ×4 at 0.2442 0.5000 0.6871
Li ×4 at 0.2477 0.0000 0.8122
Li ×4 at 0.2496 0.5000 0.9374
Li ×4 at 0.7615 0.0000 0.4413
Li ×2 at 0.0000 0.5000 0.5000
Co ×4 at 0.9929 0.0000 0.6226
Co ×4 at 0.9972 0.5000 0.7503
Co ×4 at 0.9988 0.0000 0.8752
Co ×2 at 0.0000 0.5000 0.0000
O ×4 at 0.8873 0.5000 0.6587
O ×4 at 0.3879 0.5000 0.7829
O ×4 at 0.3895 0.0000 0.9076
O ×4 at 0.8913 0.0000 0.0323
O ×4 at 0.8930 0.5000 0.1570
O ×4 at 0.8955 0.0000 0.2818
O ×4 at 0.8943 0.5000 0.4014
O ×4 at 0.8783 0.0000 0.5399
Volume 253.0 Å³ per formula unit, formation energy -5359 kJ/mol

Li4Co3O7
Space group R-3m (No. 166), 84 atoms in the conventional cell
Cell: a = 2.793 Å, c = 99.584 Å
Li ×6 at 0.3333 0.6667 0.0253
Li ×6 at 0.0000 0.0000 0.9270
Li ×6 at 0.3333 0.6667 0.8801
Li ×3 at 0.6667 0.3333 0.8333
Li ×3 at 0.0000 0.0000 0.0000
Co ×6 at 0.0000 0.0000 0.7166
Co ×6 at 0.6667 0.3333 0.9034
Co ×6 at 0.0000 0.0000 0.8567
O ×6 at 0.0000 0.0000 0.0399
O ×6 at 0.3333 0.6667 0.9867
O ×6 at 0.6667 0.3333 0.9397
O ×6 at 0.0000 0.0000 0.8931
O ×6 at 0.3333 0.6667 0.8464
O ×6 at 0.6667 0.3333 0.7997
O ×6 at 0.0000 0.0000 0.7531
Volume 112.1 Å³ per formula unit, formation energy -2264 kJ/mol